Polymorphs of Ba3In2UO9 (calculated, ±7 meV/atom)

A) P-3m1, 227.8 Å³ per formula unit, relative energy 5 meV/atom
   Ba: 12 O at 2.82–3.18 Å
   U: 6 O at 2.07 Å
   In: 6 O at 2.09–2.19 Å
   O: 0 to 1 U at 2.07 Å, 1 to 2 In at 2.09–2.19 Å, 4 Ba at 2.82–3.18 Å
B) Immm, 228.0 Å³ per formula unit, relative energy 0 meV/atom
   Ba: 12 O at 2.81–3.17 Å
   U: 6 O at 2.06 Å
   In: 6 O at 2.08–2.19 Å
   O: 1 to 2 In at 2.08–2.19 Å, 4 Ba at 2.81–3.17 Å, 0 to 1 U at 2.06 Å


Polymorphs of K2USi6O15 (±16 kJ/mol)

A) C2/c, 356.9 Å³ per formula unit, energy above the lowest 3.9 kJ/mol; a = 24.143 Å, b = 7.036 Å, c = 16.951 Å, β = 97.5 °
   K: 8 to 9 O at 2.71–3.53 Å
   U: 6 O at 2.23–2.29 Å
   Si: 4 O at 1.59–1.64 Å
   O: 1 to 2 Si at 1.59–1.64 Å, 0 to 1 U at 2.23–2.29 Å, 0 to 2 K at 2.71–3.53 Å

B) P-1, 349.5 Å³ per formula unit, energy above the lowest 0.0 kJ/mol; a = 7.193 Å, b = 11.994 Å, c = 17.149 Å, α = 99.6 °, β = 90.9 °, γ = 106.1 °
   K: 8 to 9 O at 2.64–3.47 Å
   U: 7 O at 2.22–3.18 Å
   Si: 4 O at 1.58–1.64 Å
   O: 1 to 2 Si at 1.58–1.64 Å, 0 to 1 U at 2.22–3.18 Å, 0 to 3 K at 2.64–3.47 Å


K2UX5, X = Cl, Br and I, space group Pnma (No. 62) (±0.9 kcal/mol per atom)

| compound | a (Å) | b (Å) | c (Å) | X–U distance (Å) | formation energy (kcal/mol) |
| --- | --- | --- | --- | --- | --- |
| K2UCl5 | 12.619 | 8.708 | 7.894 | 2.78 | -427 |
| K2UBr5 | 13.233 | 9.117 | 8.331 | 2.94 | -357 |
| K2UI5 | 14.170 | 9.760 | 8.977 | 3.17 | -276 |


Polymorphs of K2U2O7 (±7 kJ/mol)

A) Pm, 182.2 Å³ per formula unit, energy above the lowest 68.4 kJ/mol; a = 6.928 Å, b = 4.006 Å, c = 6.956 Å, β = 109.3 °
   K: 7 to 8 O at 2.66–3.23 Å
   U: 6 to 7 O at 1.84–2.52 Å
   O: 1 to 3 U at 1.84–2.52 Å, 1 to 3 K at 2.66–3.23 Å
B) P2_1/m, 179.4 Å³ per formula unit, energy above the lowest 0.0 kJ/mol; a = 6.904 Å, b = 7.897 Å, c = 6.989 Å, β = 109.7 °
   K: 7 to 8 O at 2.65–3.24 Å
   U: 6 to 7 O at 1.84–2.58 Å
   O: 1 to 3 U at 1.84–2.58 Å, 1 to 3 K at 2.65–3.24 Å
C) P-1, 180.4 Å³ per formula unit, energy above the lowest 1.4 kJ/mol; a = 6.892 Å, b = 6.987 Å, c = 7.930 Å, α = 73.6 °, β = 89.9 °, γ = 80.5 °
   K: 7 to 8 O at 2.62–3.27 Å
   U: 6 to 7 O at 1.84–2.60 Å
   O: 1 to 3 U at 1.84–2.60 Å, 1 to 3 K at 2.62–3.27 Å


Polymorphs of K6Ba2CaU6O24 (±6 kcal/mol)

1) Cmmm, 641.0 Å³ per formula unit, relative energy 0.0 kcal/mol; a = 8.609 Å, b = 12.307 Å, c = 12.101 Å
   K: 12 O at 2.88–3.33 Å
   Ba: 12 O at 2.95–3.09 Å
   Ca: 6 O at 2.34–2.37 Å
   U: 6 O at 1.89–2.17 Å
   O: 1 to 2 U at 1.89–2.17 Å, 2 to 4 K at 2.88–3.33 Å, 0 to 2 Ba at 2.95–3.09 Å, 0 to 1 Ca at 2.34–2.37 Å
2) Cmme, 640.8 Å³ per formula unit, relative energy 3.3 kcal/mol; a = 8.611 Å, b = 12.272 Å, c = 24.257 Å
   K: 12 O at 2.87–3.32 Å
   Ba: 12 O at 2.92–3.08 Å
   Ca: 6 O at 2.33–2.37 Å
   U: 6 O at 1.88–2.17 Å
   O: 1 to 2 U at 1.88–2.17 Å, 2 to 4 K at 2.87–3.32 Å, 0 to 2 Ba at 2.92–3.08 Å, 0 to 1 Ca at 2.33–2.37 Å


Polymorphs of KVUO6 (±1.4 kcal/mol)

A) P2_1/c, 138.2 Å³ per formula unit, energy above the lowest 0.0 kcal/mol; a = 6.560 Å, b = 8.342 Å, c = 10.399 Å, β = 103.7 °
   K: 11 O at 2.72–3.44 Å
   U: 7 O at 1.81–2.37 Å
   V: 5 O at 1.61–1.93 Å
   O: 0 to 2 V at 1.61–1.93 Å, 0 to 2 U at 1.81–2.37 Å, 1 to 3 K at 2.72–3.44 Å

B) P2_1/c, 156.5 Å³ per formula unit, energy above the lowest 53.8 kcal/mol; a = 6.804 Å, b = 8.063 Å, c = 11.422 Å, β = 92.2 °
   K: 8 O at 2.79–3.18 Å
   U: 6 O at 1.84–2.34 Å
   V: 5 O at 1.68–1.96 Å
   O: 0 to 2 U at 1.84–2.34 Å, 0 to 2 K at 2.79–3.18 Å, 0 to 1 O at 1.46 Å, 0 to 2 V at 1.68–1.96 Å

C) P2_1/c, 146.1 Å³ per formula unit, energy above the lowest 2.8 kcal/mol; a = 6.977 Å, b = 8.244 Å, c = 10.462 Å, β = 103.8 °
   K: 8 O at 2.66–3.46 Å
   U: 7 O at 1.81–2.35 Å
   V: 5 O at 1.62–1.93 Å
   O: 0 to 2 U at 1.81–2.35 Å, 0 to 3 K at 2.66–3.46 Å, 0 to 2 V at 1.62–1.93 Å